Relaxed crystal structure (computed, machine-learned potential, ±0.7 kcal/mol per atom)

Li5Co2Si2O10
Space group Pc (No. 7), 38 atoms in the conventional cell
Cell: a = 4.814 Å, b = 5.393 Å, c = 16.397 Å, β = 106.94 °
Li ×2; neighbours 4 O at 1.90–2.14 Å
Li ×2; neighbours 4 O at 1.88–2.09 Å
Li ×2; neighbours 4 O at 1.90–2.01 Å
Li ×2; neighbours 4 O at 1.93–2.08 Å
Li ×2; neighbours 4 O at 1.84–2.18 Å
Co ×2; neighbours 4 O at 1.78–1.84 Å
Co ×2; neighbours 4 O at 1.77–1.83 Å
Si ×2; neighbours 4 O at 1.59–1.67 Å
Si ×2; neighbours 4 O at 1.58–1.68 Å
O ×2; neighbours 2 Co at 1.77 Å, 1 Li at 2.06 Å
O ×2; neighbours 2 Co at 1.82 Å, 2 Li at 2.01–2.14 Å
O ×2; neighbours 1 Si at 1.58 Å, 2 Li at 1.84–1.88 Å
O ×2; neighbours 1 Si at 1.61 Å, 3 Li at 1.90–1.99 Å
O ×2; neighbours 1 Si at 1.59 Å, 3 Li at 1.88–1.95 Å
O ×2; neighbours 1 Si at 1.60 Å, 3 Li at 1.90–1.95 Å
O ×2; neighbours 1 Si at 1.67 Å, 1 Co at 1.82 Å, 1 Li at 1.98 Å
O ×2; neighbours 1 Si at 1.68 Å, 1 Co at 1.81 Å, 1 Li at 1.98 Å
O ×2; neighbours 1 Si at 1.67 Å, 1 Co at 1.84 Å, 2 Li at 2.04–2.18 Å
O ×2; neighbours 1 Si at 1.68 Å, 1 Co at 1.83 Å, 2 Li at 2.08 Å
Volume 203.6 Å³ per formula unit, formation energy -962 kcal/mol

---

### Li3Co2Si2O8
Space group P1 (No. 1), 15 atoms in the conventional cell
Cell: a = 5.134 Å, b = 5.150 Å, c = 6.400 Å, α = 90.98 °, β = 90.85 °, γ = 91.64 °
Li ×1 at 0.8279 0.1637 0.4928
Li ×1 at 0.2961 0.3290 0.7299
Li ×1 at 0.1816 0.8217 0.4950
Co ×1 at 0.8077 0.1992 0.0057
Co ×1 at 0.1961 0.8094 0.0056
Si ×1 at 0.6862 0.6905 0.7422
Si ×1 at 0.3229 0.3321 0.2594
O ×1 at 0.8125 0.8322 0.9573
O ×1 at 0.7359 0.3708 0.7646
O ×1 at 0.8191 0.8085 0.5460
O ×1 at 0.6332 0.2589 0.2396
O ×1 at 0.3691 0.7051 0.7527
O ×1 at 0.2059 0.2013 0.4626
O ×1 at 0.2850 0.6386 0.2518
O ×1 at 0.1862 0.2043 0.0368
Volume 169.1 Å³ per formula unit, formation energy -797 kcal/mol